# Crystal structure (calculated, ±0.05 eV/atom)

### BaMg6B
Space group Amm2 (No. 38), 16 atoms in the conventional cell
Cell: a = 4.611 Å, b = 5.941 Å, c = 14.616 Å
Ba ×2 at 0.0000 0.5000 0.7055; neighbours 14 Mg at 3.37–4.08 Å, 2 B at 3.57 Å, 2 Ba at 4.61 Å
Mg ×4 at 0.0000 0.7599 0.9439; neighbours 1 B at 2.41 Å, 8 Mg at 2.85–3.38 Å, 2 Ba at 3.81–4.08 Å
Mg ×4 at 0.5000 0.2327 0.5773; neighbours 2 B at 2.69 Å, 5 Mg at 2.77–3.25 Å, 2 Ba at 3.37 Å
Mg ×2 at 0.5000 0.5000 0.8761; neighbours 8 Mg at 2.95–3.25 Å, 2 Ba at 3.40 Å
Mg ×2 at 0.5000 0.0000 0.8056; neighbours 6 Mg at 3.14–3.38 Å, 4 Ba at 4.03 Å
B ×2 at 0.0000 0.0000 0.5703; neighbours 6 Mg at 2.41–2.69 Å, 2 Ba at 3.57 Å
Volume 200.2 Å³ per formula unit, formation energy 0.273 eV/atom